ZnSc2L4 in Fd-3m (No. 227): L = O, S and Se (computed, ±0.7 kcal/mol per atom)

compound  a (Å)   L–Zn distance (Å)  formation energy (kcal/mol)
ZnSc2O4   8.715   2.02               -539
ZnSc2S4   10.461  2.36               -304
ZnSc2Se4  10.943  2.46               -268

Zr2L3Si in P6_3/mmc (No. 194): L = V, Cr, Fe and Ni (±1.2 kcal/mol per atom)

compound	a (Å)	c (Å)	volume per formula unit (Å³)	shortest distance from L (Å)	formation energy from the elements (kcal/mol)
Zr2V3Si	5.156	8.555	98.5	2.47	-43
Zr2Cr3Si	5.030	8.331	91.3	2.43	-45
Zr2Fe3Si	4.978	8.074	86.6	2.45	-72
Zr2Ni3Si	5.004	7.792	84.5	2.43	-89

ZrTSi in Pnma (No. 62): T = Fe, Co, Ni and Cu (±5 kJ/mol per atom)

compound,a (Å),b (Å),c (Å),T–Si distance (Å),formation energy from the elements (kJ/mol)
ZrFeSi,6.392,3.971,7.030,2.34,-221
ZrCoSi,6.432,3.839,7.147,2.34,-259
ZrNiSi,6.455,3.790,7.271,2.35,-275
ZrCuSi,6.486,3.906,7.262,2.36,-201

ZrNG in R-3m (No. 166): G = Cl, Br and I (±0.03 eV per atom)

| compound | a (Å) | c (Å) | G–Zr distance (Å) | formation energy (eV per formula unit) |
| --- | --- | --- | --- | --- |
| ZrNCl | 3.594 | 27.543 | 2.74 | -6.07 |
| ZrNBr | 3.628 | 29.126 | 2.87 | -5.45 |
| ZrNI | 3.707 | 31.224 | 3.06 | -4.61 |